Crystal structures of SmCuAl (computed, ±7 meV/atom)

1) P-62m, 58.8 Å³ per formula unit, relative energy 0 meV/atom; a = 7.057 Å, c = 4.088 Å
   Sm (0.582, 0.000, 0.500): 6 Cu at 2.94–4.11 Å, 6 Al at 3.21–3.28 Å, 6 Sm at 3.67–4.09 Å
   Al (0.232, 0.000, 0.000): 4 Cu at 2.62–2.78 Å, 2 Al at 2.84 Å, 6 Sm at 3.21–3.28 Å
   Cu (0.000, 0.000, 0.500): 6 Al at 2.62 Å, 6 Sm at 2.95–4.11 Å
   Cu (0.333, 0.667, 0.000): 3 Al at 2.78 Å, 6 Sm at 2.94 Å
2) Imma, 56.6 Å³ per formula unit, relative energy 50 meV/atom; a = 5.469 Å, b = 5.505 Å, c = 7.518 Å
   Sm (0.000, 0.750, 0.872): 6 Cu at 3.12–3.21 Å, 6 Al at 3.15–3.21 Å, 4 Sm at 3.29–3.36 Å
   Al (0.750, 0.250, 0.750): 4 Cu at 2.70 Å, 2 Al at 2.73 Å, 6 Sm at 3.15–3.21 Å
   Cu (0.500, 0.000, 0.000): 4 Al at 2.70 Å, 2 Cu at 2.75 Å, 6 Sm at 3.12–3.21 Å


Crystal structures of Sm3AlN (±3 kJ/mol)

A) Pm-3m, 114.7 Å³ per formula unit, relative energy 0.0 kJ/mol
   Sm: 2 N at 2.43 Å, 4 Al at 3.44 Å, 8 Sm at 3.44 Å
   Al: 12 Sm at 3.44 Å
   N: 6 Sm at 2.43 Å
B) Cm, 231.3 Å³ per formula unit, relative energy 441.5 kJ/mol
   Sm: 1 N at 2.38 Å
   Sm: 1 N at 2.13 Å
   Al: 1 N at 1.93 Å
   N: 1 Al at 1.93 Å, 3 Sm at 2.13–2.38 Å


Relaxed crystal structures (±0.7 kcal/mol per atom)

### CaSmAl3O7
Space group Cmm2 (No. 35), 48 atoms in the conventional cell
Cell: a = 10.842 Å, b = 10.965 Å, c = 5.064 Å
Ca ×4 at 0.1598 0.0000 0.5151
Sm ×4 at 0.0000 0.3373 0.4904
Al ×4 at 0.2500 0.7500 0.9967
Al ×4 at 0.3551 0.0000 0.9587
Al ×4 at 0.0000 0.1431 0.0426
O ×4 at 0.3653 0.0000 0.3000
O ×4 at 0.0000 0.1474 0.7024
O ×8 at 0.2880 0.8749 0.7995
O ×8 at 0.1234 0.2179 0.1995
O ×2 at 0.0000 0.0000 0.1849
O ×2 at 0.5000 0.0000 0.8077
Volume 150.5 Å³ per formula unit, formation energy -982 kcal/mol

---

### FeBr2
Space group P-3m1 (No. 164), 3 atoms in the conventional cell
Cell: a = 3.756 Å, c = 6.168 Å
Fe ×1 at 0.0000 0.0000 0.0000
Br ×2 at 0.6667 0.3333 0.2385
Volume 75.4 Å³ per formula unit, formation energy -56 kcal/mol
Same arrangement of atoms: TiS2, CdI2, VBr2, VI2


Sm3JAlS7 in P6_3 (No. 173): J = Mn, Fe, Co and Ni (±0.03 eV per atom)

| compound | a (Å) | c (Å) | volume per formula unit (Å³) | J–S distance (Å) | formation energy (eV per formula unit) |
| --- | --- | --- | --- | --- | --- |
| Sm3MnAlS7 | 9.806 | 6.061 | 252.4 | 2.53 | -23.74 |
| Sm3FeAlS7 | 9.755 | 6.048 | 249.2 | 2.49 | -22.55 |
| Sm3CoAlS7 | 9.728 | 6.030 | 247.1 | 2.46 | -22.33 |
| Sm3NiAlS7 | 9.694 | 6.075 | 247.2 | 2.43 | -22.44 |


Relaxed crystal structures (±5 kJ/mol per atom)

### SmAlO3
Space group Pnma (No. 62), 20 atoms in the conventional cell
Cell: a = 5.270 Å, b = 7.431 Å, c = 5.261 Å
Sm ×4 at 0.5288 0.7500 0.4942
Al ×4 at 0.0000 0.0000 0.5000
O ×8 at 0.7802 0.9655 0.2202
O ×4 at 0.9895 0.7500 0.5653
Volume 51.5 Å³ per formula unit, formation energy -1791 kJ/mol

### Na4H6Se2O11
Space group Fdd2 (No. 43), 184 atoms in the conventional cell
Cell: a = 8.582 Å, b = 35.009 Å, c = 6.733 Å
Na ×16 at 0.1573 0.5951 0.1994
Na ×16 at 0.2929 0.5035 0.8974
H ×16 at 0.8119 0.5851 0.1269
H ×16 at 0.3230 0.6147 0.7943
H ×16 at 0.9763 0.9787 0.5821
Se ×16 at 0.0110 0.5619 0.7098
O ×16 at 0.1040 0.5536 0.9187
O ×16 at 0.8656 0.5320 0.6885
O ×16 at 0.9399 0.6051 0.7070
O ×16 at 0.6366 0.5566 0.0279
O ×16 at 0.8838 0.6028 0.1889
O ×8 at 0.0000 0.0000 0.6718
Volume 252.8 Å³ per formula unit, formation energy -3147 kJ/mol

### NiZnSb
Space group F-43m (No. 216), 12 atoms in the conventional cell
Cell: a = 5.878 Å
Zn ×4 at 0.0000 0.5000 0.0000
Ni ×4 at 0.2500 0.7500 0.2500
Sb ×4 at 0.0000 0.0000 0.0000
Volume 50.8 Å³ per formula unit, formation energy -86 kJ/mol

### ErSe2
Space group C2/m (No. 12), 12 atoms in the conventional cell
Cell: a = 6.822 Å, b = 13.247 Å, c = 4.109 Å, β = 125.40 °
Er ×4 at 0.0000 0.1535 0.0000
Se ×4 at 0.0000 0.2947 0.5000
Se ×4 at 0.2076 0.0000 0.7816
Volume 75.7 Å³ per formula unit, formation energy -525 kJ/mol


Crystal structures of SmNiAl (±7 meV/atom)

1) Amm2, 53.7 Å³ per formula unit, energy above the lowest 0 meV/atom
   Sm: 5 Ni at 2.95–3.23 Å, 7 Al at 3.15–3.22 Å, 4 Sm at 3.28–3.49 Å
   Sm: 4 Sm at 2.97–3.28 Å, 7 Ni at 3.06–3.15 Å, 5 Al at 3.10–3.21 Å
   Al: 4 Ni at 2.55–2.67 Å, 2 Al at 2.73 Å, 6 Sm at 3.10–3.21 Å
   Al: 2 Ni at 2.66–2.73 Å, 4 Al at 2.68–2.76 Å, 6 Sm at 3.16–3.22 Å
   Ni: 6 Al at 2.66–2.73 Å, 6 Sm at 3.15–3.23 Å
   Ni: 2 Al at 2.55 Å, 4 Ni at 2.65–2.75 Å, 6 Sm at 2.95–3.10 Å
   Ni: 2 Al at 2.56 Å, 4 Ni at 2.65–2.74 Å, 6 Sm at 2.96–3.10 Å
2) Amm2, 54.0 Å³ per formula unit, energy above the lowest 5 meV/atom
   Sm: 5 Ni at 2.92–3.12 Å, 7 Al at 3.14–3.27 Å, 4 Sm at 3.15–3.63 Å
   Sm: 7 Ni at 2.98–3.21 Å, 4 Sm at 3.14–3.28 Å, 5 Al at 3.16 Å
   Al: 2 Ni at 2.56 Å, 4 Al at 2.64–2.70 Å, 6 Sm at 3.16–3.27 Å
   Al: 2 Ni at 2.57 Å, 4 Al at 2.64–2.77 Å, 6 Sm at 3.16–3.24 Å
   Al: 6 Ni at 2.49–2.85 Å, 6 Sm at 3.14–3.16 Å
   Ni: 2 Al at 2.49–2.85 Å, 4 Ni at 2.65–2.79 Å, 6 Sm at 2.92–3.21 Å
   Ni: 4 Al at 2.54–2.57 Å, 2 Ni at 2.78 Å, 6 Sm at 3.10–3.18 Å


Crystal structures of SmAsSe (±1.9 kJ/mol)

a) P2_1/m, 68.4 Å³ per formula unit, relative energy 0.0 kJ/mol
   Sm: 5 Se at 2.91–3.02 Å, 4 As at 3.07–3.19 Å
   As: 2 As at 2.56 Å, 4 Sm at 3.07–3.19 Å
   Se: 5 Sm at 2.91–3.02 Å
b) Pnma, 68.4 Å³ per formula unit, relative energy 0.0 kJ/mol
   Sm: 5 Se at 2.91–3.02 Å, 4 As at 3.07–3.19 Å
   As: 2 As at 2.56 Å, 4 Sm at 3.07–3.19 Å
   Se: 5 Sm at 2.91–3.02 Å


Crystal structures of SmAs3 (±3 kJ/mol)

A) C2, 84.8 Å³ per formula unit, energy above the lowest 0.0 kJ/mol; a = 10.247 Å, b = 4.233 Å, c = 4.039 Å, β = 104.6 °
   Sm (0.000, 0.998, 0.500): 12 As at 2.93–3.32 Å, 4 Sm at 4.04–4.23 Å
   As (0.749, 0.002, 0.822): 3 As at 2.56–2.82 Å, 4 Sm at 3.17–3.32 Å
   As (0.500, 0.998, 0.000): 2 As at 2.82 Å, 4 Sm at 2.93 Å
B) Pm-3m, 81.6 Å³ per formula unit, energy above the lowest 14.6 kJ/mol; a = 4.337 Å
   Sm (0.500, 0.500, 0.500): 12 As at 3.07 Å, 6 Sm at 4.34 Å
   As (0.500, 0.000, 0.000): 4 Sm at 3.07 Å


Crystal structures of CoSm4Fe3As4O4 (±2 kcal/mol)

a) P-42m, 254.0 Å³ per formula unit, energy above the lowest 0.0 kcal/mol; a = 5.543 Å, c = 8.267 Å
   Sm: 4 O at 2.28 Å, 4 As at 3.24 Å, 1 Co at 3.56 Å, 3 Fe at 3.56 Å
   Fe: 4 As at 2.34 Å, 2 to 4 Fe at 2.77 Å, 4 Sm at 3.56 Å, 0 to 2 Co at 2.77 Å
   Co: 4 As at 2.35 Å, 4 Fe at 2.77 Å, 4 Sm at 3.56 Å
   As: 3 Fe at 2.34 Å, 1 Co at 2.35 Å, 4 Sm at 3.24 Å
   O: 4 Sm at 2.28 Å
b) P-4m2, 254.8 Å³ per formula unit, energy above the lowest 0.6 kcal/mol; a = 3.917 Å, c = 16.610 Å
   Sm: 4 O at 2.27 Å, 4 As at 3.23 Å, 0 to 2 Co at 3.56 Å, 2 to 4 Fe at 3.56–3.59 Å
   Fe: 4 As at 2.34–2.37 Å, 0 to 4 Fe at 2.77 Å, 4 Sm at 3.56–3.59 Å, 0 to 4 Co at 2.77 Å
   Co: 4 As at 2.34 Å, 4 Fe at 2.77 Å, 4 Sm at 3.56 Å
   As: 0 to 2 Co at 2.34 Å, 2 to 4 Fe at 2.34–2.37 Å, 4 Sm at 3.23 Å
   O: 4 Sm at 2.27 Å


Crystal structures of Sm3Ni7B2 (±8 kJ/mol)

a) P6_3/mmc, 162.3 Å³ per formula unit, energy above the lowest 0.0 kJ/mol
   Sm: 12 Ni at 2.93 Å, 6 B at 2.95 Å, 2 Sm at 3.13 Å
   Sm: 12 Ni at 2.99–3.07 Å, 4 Sm at 3.09–3.13 Å
   Ni: 6 Ni at 2.61 Å, 6 Sm at 2.99 Å
   Ni: 2 B at 2.04–2.06 Å, 6 Ni at 2.53–2.85 Å, 5 Sm at 2.93–3.07 Å
   B: 6 Ni at 2.06 Å, 3 Sm at 2.95 Å
   B: 6 Ni at 2.04 Å, 3 Sm at 2.95 Å
b) P-6m2, 167.4 Å³ per formula unit, energy above the lowest 104.4 kJ/mol
   Sm: 15 Ni at 3.00–3.41 Å, 5 Sm at 3.00–3.58 Å
   Sm: 12 Ni at 2.94 Å, 6 B at 3.00 Å, 8 Sm at 3.58–4.67 Å
   Sm: 9 Ni at 2.70–3.00 Å, 9 Sm at 3.00–4.67 Å
   Ni: 2 B at 2.00–2.06 Å, 6 Ni at 2.52–2.74 Å, 5 Sm at 2.70–3.41 Å
   Ni: 6 Ni at 2.65 Å, 6 Sm at 3.00 Å
   B: 6 Ni at 2.06 Å, 3 Sm at 3.00 Å
   B: 6 Ni at 2.00 Å, 3 Sm at 3.00 Å